Crystal structures (computed, ±3 kJ/mol per atom)

NaO3
Space group Imm2 (No. 44), 8 atoms in the conventional cell
Cell: a = 3.482 Å, b = 5.261 Å, c = 5.695 Å
Na ×2 at 0.5000 0.0000 0.9731
O ×4 at 0.0000 0.2880 0.0941
O ×2 at 0.5000 0.0000 0.4629
Volume 52.2 Å³ per formula unit, formation energy -244 kJ/mol

---

MgCuDyW2O8
Space group P1 (No. 1), 13 atoms in the conventional cell
Cell: a = 5.231 Å, b = 5.964 Å, c = 6.090 Å, α = 107.53 °, β = 92.16 °, γ = 114.89 °
Dy ×1 at 0.3317 0.8642 0.2748
Mg ×1 at 0.6265 0.4786 0.4321
Cu ×1 at 0.9906 0.9974 0.9090
W ×1 at 0.1008 0.4043 0.6321
W ×1 at 0.6148 0.3893 0.9287
O ×1 at 0.8172 0.1749 0.3875
O ×1 at 0.3591 0.6354 0.4941
O ×1 at 0.8174 0.2003 0.8347
O ×1 at 0.3795 0.5848 0.9461
O ×1 at 0.3902 0.1792 0.1062
O ×1 at 0.8534 0.6457 0.2239
O ×1 at 0.8931 0.6203 0.7500
O ×1 at 0.3539 0.2157 0.5872
Volume 161.3 Å³ per formula unit, formation energy -2935 kJ/mol